## Relaxed crystal structure (calculated, from a machine-learned potential, ±0.03 eV per atom)

Na2PrO3
Space group Fddd (No. 70), 96 atoms in the conventional cell, origin choice 2
Cell: a = 6.713 Å, b = 9.708 Å, c = 20.454 Å
Na ×16 at 0.3750 0.8750 0.2965; neighbours 6 O at 2.42–2.65 Å
Na ×16 at 0.1250 0.6250 0.3791; neighbours 6 O at 2.44–2.52 Å
Pr ×16 at 0.3750 0.3750 0.2913; neighbours 6 O at 2.23–2.25 Å
O ×32 at 0.1375 0.8962 0.7158; neighbours 2 Pr at 2.23 Å, 4 Na at 2.42–2.65 Å
O ×16 at 0.6578 0.8750 0.3750; neighbours 2 Pr at 2.25 Å, 4 Na at 2.44–2.49 Å
Volume 83.3 Å³ per formula unit, formation energy -15.10 eV per formula unit

## Relaxed crystal structure (±0.7 kcal/mol per atom)

### Li6Ti2O7
Space group C2/c (No. 15), 60 atoms in the conventional cell
Cell: a = 9.920 Å, b = 5.699 Å, c = 9.621 Å, β = 101.14 °
Li ×8 at 0.2037 0.8738 0.3862; neighbours 5 O at 1.94–2.11 Å
Li ×8 at 0.4357 0.6425 0.4031; neighbours 5 O at 1.96–2.12 Å
Li ×8 at 0.4298 0.1006 0.3899; neighbours 5 O at 1.93–2.17 Å
Ti ×8 at 0.3162 0.8884 0.1305; neighbours 6 O at 1.83–2.13 Å
O ×8 at 0.2484 0.1096 0.2496; neighbours 2 Ti at 1.91–2.13 Å, 4 Li at 1.99–2.12 Å
O ×8 at 0.3638 0.3649 0.4984; neighbours 2 Ti at 1.97–2.04 Å, 4 Li at 2.01–2.05 Å
O ×8 at 0.3777 0.1176 0.0256; neighbours 1 Ti at 1.83 Å, 5 Li at 1.93–1.97 Å
O ×4 at 0.0000 0.3500 0.2500; neighbours 2 Ti at 1.97 Å, 4 Li at 2.08–2.17 Å
Volume 133.4 Å³ per formula unit, formation energy −944 kcal/mol